# Relaxed crystal structures (calculated, machine-learned potential, ±0.05 eV/atom)

### AlH5P2O9
Space group P2_1/c (No. 14), 68 atoms in the conventional cell
Cell: a = 7.817 Å, b = 9.133 Å, c = 9.279 Å, β = 110.77 °
Al ×4 at 0.6303 0.7159 0.4346; neighbours 6 O at 1.84–1.92 Å
P ×4 at 0.3703 0.8804 0.1340; neighbours 4 O at 1.50–1.59 Å
P ×4 at 0.8755 0.8955 0.2657; neighbours 4 O at 1.49–1.57 Å
H ×4 at 0.6183 0.9098 0.6344; neighbours 1 O at 0.98 Å
H ×4 at 0.7601 0.9601 0.5640; neighbours 1 O at 0.97 Å
H ×4 at 0.0679 0.8552 0.0760; neighbours 1 O at 0.98 Å
H ×4 at 0.7278 0.1079 0.2335; neighbours 1 O at 0.97 Å
H ×4 at 0.1248 0.8007 0.4182; neighbours 1 O at 0.99 Å
O ×4 at 0.6542 0.8972 0.5444; neighbours 2 H at 0.97 Å, 1 Al at 1.92 Å
O ×4 at 0.4707 0.6527 0.5270; neighbours 1 P at 1.50 Å, 1 Al at 1.84 Å
O ×4 at 0.4229 0.7834 0.2745; neighbours 1 P at 1.51 Å, 1 Al at 1.87 Å
O ×4 at 0.7857 0.7959 0.3445; neighbours 1 P at 1.49 Å, 1 Al at 1.85 Å
O ×4 at 0.8364 0.6391 0.5980; neighbours 1 P at 1.51 Å, 1 Al at 1.91 Å
O ×4 at 0.6156 0.5415 0.3215; neighbours 1 P at 1.52 Å, 1 Al at 1.89 Å
O ×4 at 0.1638 0.8421 0.0323; neighbours 1 H at 0.98 Å, 1 P at 1.59 Å
O ×4 at 0.8435 0.0607 0.2918; neighbours 1 H at 0.97 Å, 1 P at 1.56 Å
O ×4 at 0.0883 0.8880 0.3508; neighbours 1 H at 0.99 Å, 1 P at 1.57 Å
Volume 154.8 Å³ per formula unit, formation energy −2.084 eV/atom

### LiErP4O12
Space group Cc (No. 9), 72 atoms in the conventional cell
Cell: a = 16.210 Å, b = 7.040 Å, c = 9.481 Å, β = 125.57 °
Li ×4 at 0.9359 0.8446 0.0693; neighbours 4 O at 1.87–2.13 Å
Er ×4 at 0.0075 0.7786 0.7519; neighbours 8 O at 2.26–2.48 Å
P ×4 at 0.1424 0.5344 0.6185; neighbours 4 O at 1.48–1.60 Å
P ×4 at 0.6499 0.3648 0.1864; neighbours 4 O at 1.48–1.60 Å
P ×4 at 0.8576 0.8604 0.2913; neighbours 4 O at 1.48–1.59 Å
P ×4 at 0.3634 0.0294 0.8824; neighbours 4 O at 1.48–1.59 Å
O ×4 at 0.1340 0.1107 0.5168; neighbours 1 P at 1.48 Å, 1 Er at 2.26 Å
O ×4 at 0.9264 0.9363 0.2498; neighbours 1 P at 1.48 Å, 1 Li at 1.92 Å, 1 Er at 2.39 Å
O ×4 at 0.6201 0.8062 0.1937; neighbours 1 P at 1.48 Å, 1 Er at 2.27 Å
O ×4 at 0.7470 0.9260 0.1426; neighbours 2 P at 1.57–1.60 Å
O ×4 at 0.6700 0.1459 0.2409; neighbours 2 P at 1.60 Å
O ×4 at 0.9311 0.4797 0.0692; neighbours 1 P at 1.48 Å, 1 Er at 2.31 Å
O ×4 at 0.0695 0.9345 0.2027; neighbours 1 P at 1.48 Å, 1 Li at 1.87 Å, 1 Er at 2.42 Å
O ×4 at 0.3902 0.2090 0.8336; neighbours 1 P at 1.50 Å, 1 Li at 2.13 Å, 1 Er at 2.48 Å
O ×4 at 0.8831 0.8986 0.4669; neighbours 1 P at 1.49 Å, 1 Li at 1.99 Å, 1 Er at 2.40 Å
O ×4 at 0.2534 0.0455 0.8400; neighbours 2 P at 1.58 Å
O ×4 at 0.0683 0.5182 0.9344; neighbours 1 P at 1.48 Å, 1 Er at 2.31 Å
O ×4 at 0.3511 0.8631 0.7599; neighbours 2 P at 1.58–1.59 Å
Volume 220.0 Å³ per formula unit, formation energy −2.772 eV/atom

### Mg2CeCu9
Space group P6_3/mmc (No. 194), 24 atoms in the conventional cell
Cell: a = 5.022 Å, c = 16.165 Å
Ce ×2 at 0.6667 0.3333 0.2500; neighbours 18 Cu at 2.90–3.25 Å, 2 Mg at 3.53 Å, 6 Ce at 5.02 Å
Mg ×4 at 0.6667 0.3333 0.0315; neighbours 12 Cu at 2.87–2.94 Å, 3 Mg at 3.07 Å, 1 Ce at 3.53 Å
Cu ×2 at 0.0000 0.0000 0.5000; neighbours 6 Cu at 2.45 Å, 6 Mg at 2.94 Å
Cu ×2 at 0.0000 0.0000 0.7500; neighbours 9 Cu at 2.53–2.90 Å, 3 Ce at 2.90 Å
Cu ×2 at 0.6667 0.3333 0.7500; neighbours 9 Cu at 2.52–2.90 Å, 3 Ce at 2.90 Å
Cu ×12 at 0.3361 0.1681 0.6220; neighbours 7 Cu at 2.45–2.53 Å, 3 Mg at 2.87–2.91 Å, 2 Ce at 3.25 Å
Volume 176.6 Å³ per formula unit, formation energy −0.149 eV/atom
Same arrangement of atoms: Mg2PrCu9, Mg2LaCu9, Mg2NdCu9

# Relaxed crystal structures (±5 kJ/mol per atom)

Bi4Ti3O12
Space group Aea2 (No. 41), 76 atoms in the conventional cell
Cell: a = 5.401 Å, b = 32.566 Å, c = 5.444 Å
Ti ×8 at 0.5010 0.1282 0.9554; neighbours 6 O at 1.76–2.28 Å
Ti ×4 at 0.5000 0.5000 0.4652; neighbours 6 O at 1.83–2.06 Å
Bi ×8 at 0.0214 0.2113 0.0176; neighbours 6 O at 2.18–2.55 Å
Bi ×8 at 0.9991 0.0666 0.0084; neighbours 6 O at 2.25–2.49 Å
O ×8 at 0.7020 0.1240 0.6426; neighbours 2 Ti at 1.90–2.02 Å, 1 Bi at 2.28 Å
O ×8 at 0.2268 0.1108 0.7111; neighbours 2 Ti at 1.94–2.07 Å, 2 Bi at 2.34–2.49 Å
O ×8 at 0.4472 0.1814 0.9496; neighbours 1 Ti at 1.76 Å, 2 Bi at 2.52–2.55 Å
O ×8 at 0.5670 0.0593 0.9139; neighbours 2 Ti at 1.98–2.28 Å, 2 Bi at 2.25–2.40 Å
O ×8 at 0.7550 0.4915 0.6796; neighbours 2 Ti at 1.83–2.06 Å, 1 Bi at 2.49 Å
O ×8 at 0.7591 0.2497 0.2422; neighbours 4 Bi at 2.18–2.47 Å
Volume 239.4 Å³ per formula unit, formation energy −4063 kJ/mol

ZnPb2NbO6
Space group R3 (No. 146), 30 atoms in the conventional cell
Cell: a = 5.617 Å, c = 14.154 Å
Nb ×3 at 0.3333 0.6667 0.1197; neighbours 6 O at 1.89–2.12 Å
Zn ×3 at 0.0000 0.0000 0.9556; neighbours 6 O at 2.06–2.21 Å
Pb ×3 at 0.0000 0.0000 0.2204; neighbours 6 O at 2.47–2.56 Å
Pb ×3 at 0.6667 0.3333 0.0549; neighbours 6 O at 2.31–2.45 Å
O ×9 at 0.6391 0.9192 0.0202; neighbours 1 Zn at 2.06 Å, 1 Nb at 2.12 Å, 2 Pb at 2.31–2.47 Å
O ×9 at 0.9969 0.4454 0.1837; neighbours 1 Nb at 1.89 Å, 1 Zn at 2.21 Å, 2 Pb at 2.45–2.56 Å
Volume 128.9 Å³ per formula unit, formation energy −1705 kJ/mol
Same arrangement of atoms: CrFeBi2O6, Ca2MnWO6, Pb2MnWO6, MgBi2TiO6

Na5FeHO4
Space group Pnma (No. 62), 88 atoms in the conventional cell
Cell: a = 9.788 Å, b = 10.091 Å, c = 11.755 Å
Na ×8 at 0.4954 0.5919 0.2145; neighbours 4 O at 2.25–2.58 Å
Na ×8 at 0.5724 0.0656 0.4115; neighbours 4 O at 2.30–2.37 Å
Na ×4 at 0.5858 0.7500 0.4464; neighbours 5 O at 2.37–2.51 Å
Na ×4 at 0.6125 0.2500 0.9798; neighbours 5 O at 2.38–2.49 Å
Na ×8 at 0.6314 0.5616 0.9881; neighbours 5 O at 2.29–3.00 Å
Na ×8 at 0.7164 0.5801 0.6806; neighbours 4 O at 2.28–2.80 Å
Fe ×4 at 0.5143 0.2500 0.2067; neighbours 3 O at 1.87 Å
Fe ×4 at 0.7035 0.2500 0.6131; neighbours 3 O at 1.86 Å
H ×8 at 0.7465 0.6322 0.3020; neighbours 1 O at 0.97 Å
O ×4 at 0.5602 0.7500 0.6470; neighbours 1 Fe at 1.87 Å, 5 Na at 2.33–2.37 Å
O ×8 at 0.5604 0.4038 0.1265; neighbours 1 Fe at 1.87 Å, 5 Na at 2.25–2.38 Å
O ×8 at 0.5986 0.4043 0.6045; neighbours 1 Fe at 1.87 Å, 6 Na at 2.30–3.00 Å
O ×4 at 0.6061 0.7500 0.1126; neighbours 1 Fe at 1.86 Å, 5 Na at 2.27–2.41 Å
O ×8 at 0.7468 0.0826 0.8720; neighbours 1 H at 0.97 Å, 6 Na at 2.29–2.80 Å
Volume 145.1 Å³ per formula unit, formation energy −1634 kJ/mol